# M2C, M = Sm, Tb, Dy, Ho, Yb and Lu, space group R-3m (No. 166) (computed, machine-learned potential, ±5 kJ/mol per atom)

Sm2C: a 3.612 Å; c 18.963 Å; volume per formula unit 71.4 Å³; M–C distance 2.51 Å; formation energy -82 kJ/mol. Tb2C: a 3.582 Å; c 18.265 Å; volume per formula unit 67.7 Å³; M–C distance 2.47 Å; formation energy -108 kJ/mol. Dy2C: a 3.558 Å; c 18.094 Å; volume per formula unit 66.1 Å³; M–C distance 2.46 Å; formation energy -116 kJ/mol. Ho2C: a 3.544 Å; c 17.945 Å; volume per formula unit 65.1 Å³; M–C distance 2.44 Å; formation energy -122 kJ/mol. Yb2C: a 3.522 Å; c 17.815 Å; volume per formula unit 63.8 Å³; M–C distance 2.42 Å; formation energy -17 kJ/mol. Lu2C: a 3.503 Å; c 17.404 Å; volume per formula unit 61.7 Å³; M–C distance 2.41 Å; formation energy -136 kJ/mol.


# Crystal structures (±0.05 eV/atom)

### SrC
Space group Fm-3m (No. 225), 8 atoms in the conventional cell
Cell: a = 5.632 Å
Sr ×4 at 0.5000 0.5000 0.0000
C ×4 at 0.0000 0.0000 0.5000
Volume 44.7 Å³ per formula unit, formation energy 1.140 eV/atom
Same arrangement of atoms: ThSb, HfB, TbAs, YbSb

### SrC6
Space group P6_3/mmc (No. 194), 14 atoms in the conventional cell
Cell: a = 4.309 Å, c = 9.890 Å
Sr ×2 at 0.3333 0.6667 0.2500
C ×12 at 0.3335 0.0000 0.0000
Volume 79.5 Å³ per formula unit, formation energy -0.088 eV/atom
Same arrangement of atoms: EuC6, BaC6

### SrC2
Space group R-3m (No. 166), 9 atoms in the conventional cell
Cell: a = 4.964 Å, c = 6.892 Å
Sr ×3 at 0.0000 0.0000 0.0000
C ×6 at 0.6667 0.3333 0.9248
Volume 49.0 Å³ per formula unit, formation energy -0.049 eV/atom

### TaC
Space group P-6m2 (No. 187), 2 atoms in the conventional cell
Cell: a = 3.031 Å, c = 2.868 Å
Ta ×1 at 0.0000 0.0000 0.0000
C ×1 at 0.3333 0.6667 0.5000
Volume 22.8 Å³ per formula unit, formation energy -0.293 eV/atom

### TaC
Space group Fm-3m (No. 225), 8 atoms in the conventional cell
Cell: a = 4.450 Å
Ta ×4 at 0.0000 0.5000 0.0000
C ×4 at 0.0000 0.0000 0.0000
Volume 22.0 Å³ per formula unit, formation energy -0.731 eV/atom
Same arrangement of atoms: GdBi, CeP, UBi, RbB

### TaC
Space group Pm-3m (No. 221), 2 atoms in the conventional cell
Cell: a = 2.774 Å
Ta ×1 at 0.5000 0.5000 0.5000
C ×1 at 0.0000 0.0000 0.0000
Volume 21.3 Å³ per formula unit, formation energy 0.371 eV/atom

### TaC
Space group F-43m (No. 216), 8 atoms in the conventional cell
Cell: a = 4.800 Å
Ta ×4 at 0.7500 0.7500 0.2500
C ×4 at 0.0000 0.5000 0.0000
Volume 27.6 Å³ per formula unit, formation energy -0.114 eV/atom
Same arrangement of atoms: MoC, TcB, YC, WC

### TiTaC2
Space group R-3m (No. 166), 12 atoms in the conventional cell
Cell: a = 3.106 Å, c = 15.165 Å
Ta ×3 at 0.3333 0.6667 0.6667
Ti ×3 at 0.6667 0.3333 0.8333
C ×6 at 0.0000 0.0000 0.7512
Volume 42.2 Å³ per formula unit, formation energy -0.876 eV/atom
Same arrangement of atoms: TiVC2


# Q2C3, Q = La, Ce, Pr, Nd, Sm, Gd, Tb, Dy, Ho, Er, Tm and Lu, space group I-43d (No. 220) (±5 kJ/mol per atom)

| compound | a (Å) | volume per formula unit (Å³) | formation energy (kJ/mol) |
| --- | --- | --- | --- |
| La2C3 | 8.759 | 84.0 | -140 |
| Ce2C3 | 8.431 | 74.9 | -179 |
| Pr2C3 | 8.533 | 77.7 | -161 |
| Nd2C3 | 8.478 | 76.2 | -167 |
| Sm2C3 | 8.365 | 73.2 | -176 |
| Gd2C3 | 8.290 | 71.2 | -170 |
| Tb2C3 | 8.208 | 69.1 | -186 |
| Dy2C3 | 8.152 | 67.7 | -188 |
| Ho2C3 | 8.106 | 66.6 | -192 |
| Er2C3 | 8.062 | 65.5 | -195 |
| Tm2C3 | 8.020 | 64.5 | -189 |
| Lu2C3 | 7.964 | 63.2 | -173 |


# Crystal structures

YbC2
Space group I4/mmm (No. 139), 6 atoms in the conventional cell
Cell: a = 3.627 Å, c = 6.138 Å
Yb ×2 at 0.5000 0.5000 0.5000; neighbours 10 C at 2.43–2.64 Å, 12 Yb at 3.63–4.00 Å
C ×4 at 0.5000 0.5000 0.1045; neighbours 1 C at 1.28 Å, 5 Yb at 2.43–2.64 Å
Volume 40.4 Å³ per formula unit, formation energy -53 kJ/mol
Same arrangement of atoms: LuC2, CeC2, SmC2, NdC2

---

Zn3C
Space group Amm2 (No. 38), 8 atoms in the conventional cell
Cell: a = 3.453 Å, b = 3.800 Å, c = 8.862 Å
Zn ×2 at 0.0000 0.0000 0.1603; neighbours 2 C at 2.14 Å, 3 Zn at 2.61–2.64 Å
Zn ×2 at 0.0000 0.5000 0.3619; neighbours 2 C at 2.21 Å, 7 Zn at 2.61–2.71 Å
Zn ×2 at 0.5000 0.0000 0.4606; neighbours 2 C at 1.96 Å, 4 Zn at 2.71 Å
C ×2 at 0.5000 0.0000 0.0172; neighbours 6 Zn at 1.96–2.21 Å
Volume 58.1 Å³ per formula unit, formation energy 215 kJ/mol


# Crystal structures (±0.05 eV/atom)

TiC2
Space group Amm2 (No. 38), 6 atoms in the conventional cell
Cell: a = 2.880 Å, b = 4.214 Å, c = 4.964 Å
Ti ×2; neighbours 8 C at 2.19–2.31 Å, 6 Ti at 2.88–3.26 Å
C ×4; neighbours 1 C at 1.33 Å, 4 Ti at 2.19–2.31 Å
Volume 30.1 Å³ per formula unit, formation energy 0.155 eV/atom

Ti2TlC
Space group P6_3/mmc (No. 194), 8 atoms in the conventional cell
Cell: a = 3.146 Å, c = 13.980 Å
Ti ×4; neighbours 3 C at 2.13 Å, 9 Ti at 2.86–3.15 Å, 3 Tl at 3.00 Å
Tl ×2; neighbours 6 Ti at 3.00 Å, 6 Tl at 3.15 Å
C ×2; neighbours 6 Ti at 2.13 Å
Volume 59.9 Å³ per formula unit, formation energy -0.696 eV/atom
Same arrangement of atoms: Nb2InC, Ti2CdC, Sc2InC, Ti2InC

TiWC2
Space group R-3m (No. 166), 12 atoms in the conventional cell
Cell: a = 3.051 Å, c = 15.057 Å
Ti ×3; neighbours 6 C at 2.16 Å, 6 Ti at 3.05 Å, 6 W at 3.07 Å
W ×3; neighbours 6 C at 2.17 Å, 6 W at 3.05 Å, 6 Ti at 3.07 Å
C ×6; neighbours 3 Ti at 2.16 Å, 3 W at 2.17 Å
Volume 40.5 Å³ per formula unit, formation energy -0.467 eV/atom
Same arrangement of atoms: VWC2, VCrC2

Ti3Zn3C
Space group Fd-3m (No. 227), 112 atoms in the conventional cell
Cell: a = 11.523 Å
Ti ×48; neighbours 2 C at 2.15 Å, 6 Zn at 2.70–3.00 Å, 8 Ti at 3.01–3.07 Å
Zn ×32; neighbours 6 Zn at 2.50–2.76 Å, 6 Ti at 2.70–3.00 Å
Zn ×16; neighbours 6 Zn at 2.50 Å, 6 Ti at 2.99 Å
C ×16; neighbours 6 Ti at 2.15 Å
Volume 95.6 Å³ per formula unit, formation energy -0.462 eV/atom
Same arrangement of atoms: W3Co3C, W3Ni3C, Mo3Co3C, Nb3Co3C

Ti6Zn2C
Space group P4/mmm (No. 123), 9 atoms in the conventional cell
Cell: a = 3.497 Å, c = 13.921 Å
Ti ×1; neighbours 4 C at 2.47 Å, 12 Ti at 2.66–3.50 Å
Ti ×1; neighbours 2 Zn at 2.68 Å, 4 Ti at 3.50 Å
Ti ×4; neighbours 10 Ti at 2.47–3.50 Å, 2 C at 2.66 Å, 2 Zn at 2.87 Å
Zn ×2; neighbours 5 Ti at 2.68–2.87 Å
C ×1; neighbours 12 Ti at 2.47–2.66 Å
Volume 170.2 Å³ per formula unit, formation energy 0.776 eV/atom

ZrTiC2
Space group R-3m (No. 166), 12 atoms in the conventional cell
Cell: a = 3.196 Å, c = 15.568 Å
Zr ×3; neighbours 6 C at 2.30 Å, 6 Ti at 3.18 Å, 6 Zr at 3.20 Å
Ti ×3; neighbours 6 C at 2.21 Å, 6 Zr at 3.18 Å, 6 Ti at 3.20 Å
C ×6; neighbours 3 Ti at 2.21 Å, 3 Zr at 2.30 Å
Volume 45.9 Å³ per formula unit, formation energy -0.906 eV/atom
Same arrangement of atoms: ThUC2

TlC
Space group P4/mmm (No. 123), 2 atoms in the conventional cell
Cell: a = 3.396 Å, c = 2.984 Å
Tl ×1; neighbours 4 C at 2.40 Å, 6 Tl at 2.98–3.40 Å
C ×1; neighbours 4 Tl at 2.40 Å
Volume 34.4 Å³ per formula unit, formation energy 2.325 eV/atom

Y3TlC
Space group Pm-3m (No. 221), 5 atoms in the conventional cell
Cell: a = 4.873 Å
Y ×3; neighbours 2 C at 2.44 Å, 4 Tl at 3.45 Å, 8 Y at 3.45 Å
Tl ×1; neighbours 12 Y at 3.45 Å
C ×1; neighbours 6 Y at 2.44 Å
Volume 115.7 Å³ per formula unit, formation energy -0.675 eV/atom
Same arrangement of atoms: Cr3IrN, CoFe3N, Pd3PbC, Dy3InC


# Crystal structures (±0.6 kJ/mol per atom)

### C
Space group Cmmm (No. 65), 16 atoms in the conventional cell
Cell: a = 4.902 Å, b = 5.457 Å, c = 6.081 Å
C ×8 at 0.2500 0.2500 0.1117; neighbours 3 C at 1.36–1.50 Å
C ×8 at 0.0000 0.3745 0.7992; neighbours 3 C at 1.37–1.50 Å
Volume 10.2 Å³ per formula unit, formation energy 90 kJ/mol

### C
Space group I4_132 (No. 214), 8 atoms in the conventional cell
Cell: a = 4.113 Å
C ×8 at 0.8750 0.3750 0.1250; neighbours 3 C at 1.45 Å
Volume 8.7 Å³ per formula unit, formation energy 135 kJ/mol

### C
Space group Pmmm (No. 47), 6 atoms in the conventional cell
Cell: a = 2.599 Å, b = 3.405 Å, c = 5.206 Å
C ×2 at 0.5000 0.5000 0.2171; neighbours 4 C at 1.53 Å
C ×2 at 0.0000 0.5000 0.6283; neighbours 3 C at 1.34–1.53 Å
C ×2 at 0.5000 0.8071 0.0000; neighbours 3 C at 1.31–1.54 Å
Volume 7.7 Å³ per formula unit, formation energy 57 kJ/mol


# Crystal structures (±6 kJ/mol per atom)

### LaU3C8
Space group P2/m (No. 10), 12 atoms in the conventional cell
Cell: a = 5.848 Å, b = 5.016 Å, c = 5.894 Å, β = 94.04 °
La ×1 at 0.5000 0.0000 0.5000; neighbours 12 C at 2.60–3.14 Å, 12 U at 3.85–4.30 Å, 2 La at 5.02 Å
U ×1 at 0.0000 0.0000 0.0000; neighbours 8 C at 2.25–2.59 Å, 8 U at 3.85–3.87 Å, 4 La at 4.00–4.30 Å
U ×1 at 0.0000 0.5000 0.5000; neighbours 8 C at 2.27–2.59 Å, 4 La at 3.85 Å, 8 U at 3.87–4.30 Å
U ×1 at 0.5000 0.5000 0.0000; neighbours 12 C at 2.60–3.21 Å, 8 U at 3.85–4.30 Å, 4 La at 3.87 Å
C ×2 at 0.3900 0.5000 0.5261; neighbours 1 C at 1.34 Å, 3 U at 2.27–3.21 Å, 2 La at 2.60 Å
C ×2 at 0.6139 0.0000 0.9873; neighbours 1 C at 1.35 Å, 3 U at 2.25–2.60 Å, 2 La at 2.90–3.14 Å
C ×2 at 0.0037 0.0000 0.3889; neighbours 1 C at 1.31 Å, 3 U at 2.29–2.59 Å, 2 La at 2.93–3.06 Å
C ×2 at 0.0038 0.5000 0.8880; neighbours 1 C at 1.32 Å, 5 U at 2.29–3.06 Å
Volume 172.5 Å³ per formula unit, formation energy -177 kJ/mol

### La4YC10
Space group Fmmm (No. 69), 60 atoms in the conventional cell
Cell: a = 5.476 Å, b = 6.496 Å, c = 27.301 Å
La ×8 at 0.0000 0.0000 0.4010; neighbours 10 C at 2.61–2.82 Å, 4 Y at 3.85–4.23 Å, 8 La at 3.87–4.25 Å
La ×8 at 0.5000 0.0000 0.3010; neighbours 10 C at 2.60–2.90 Å, 12 La at 3.87–4.28 Å
Y ×4 at 0.5000 0.5000 0.0000; neighbours 10 C at 2.60–2.81 Å, 8 La at 3.85–4.23 Å, 4 Y at 4.25 Å
C ×16 at 0.5000 0.5992 0.0956; neighbours 1 C at 1.29 Å, 4 La at 2.61–2.90 Å, 1 Y at 2.69 Å
C ×16 at 0.5000 0.0992 0.1998; neighbours 1 C at 1.29 Å, 5 La at 2.60–2.84 Å
C ×8 at 0.0000 0.1000 0.5000; neighbours 1 C at 1.30 Å, 3 Y at 2.60–2.81 Å, 2 La at 2.78 Å
Volume 242.8 Å³ per formula unit, formation energy -413 kJ/mol

### LaY2C6
Space group C2/m (No. 12), 18 atoms in the conventional cell
Cell: a = 7.385 Å, b = 3.717 Å, c = 9.720 Å, β = 98.91 °
La ×2 at 0.5000 0.5000 0.0000; neighbours 10 C at 2.62–2.83 Å, 6 La at 3.72–4.13 Å, 6 Y at 3.79–4.14 Å
Y ×4 at 0.1676 0.5000 0.6606; neighbours 10 C at 2.44–2.73 Å, 9 Y at 3.67–4.13 Å, 3 La at 3.79–4.14 Å
C ×4 at 0.2643 0.0000 0.8493; neighbours 1 C at 1.29 Å, 3 La at 2.62–2.80 Å, 2 Y at 2.63 Å
C ×4 at 0.4293 0.5000 0.5316; neighbours 1 C at 1.29 Å, 5 Y at 2.46–2.73 Å
C ×4 at 0.0984 0.5000 0.2187; neighbours 1 C at 1.29 Å, 3 Y at 2.44–2.68 Å, 2 La at 2.83 Å
Volume 131.8 Å³ per formula unit, formation energy -291 kJ/mol

### LaYC3
Space group R3 (No. 146), 60 atoms in the conventional cell
Cell: a = 12.000 Å, c = 7.376 Å
La ×9 at 0.4301 0.4675 0.4682; neighbours 9 C at 2.59–2.92 Å, 3 La at 3.42–3.50 Å, 8 Y at 3.64–3.94 Å
La ×3 at 0.0000 0.0000 0.6161; neighbours 9 C at 2.72–2.82 Å, 3 La at 3.42 Å, 8 Y at 3.64–3.89 Å
Y ×9 at 0.8671 0.2346 0.6431; neighbours 9 C at 2.45–3.23 Å, 3 Y at 3.50 Å, 8 La at 3.64–3.94 Å
Y ×3 at 0.6667 0.3333 0.4428; neighbours 9 C at 2.47–3.22 Å, 3 Y at 3.50 Å, 8 La at 3.64–3.91 Å
C ×9 at 0.6420 0.1045 0.8045; neighbours 1 C at 1.33 Å, 2 Y at 2.56–2.63 Å, 4 La at 2.77–2.92 Å
C ×9 at 0.5181 0.7253 0.5466; neighbours 1 C at 1.33 Å, 2 Y at 2.59 Å, 4 La at 2.76–2.88 Å
C ×9 at 0.5947 0.6880 0.6237; neighbours 1 C at 1.33 Å, 4 Y at 2.45–3.22 Å, 2 La at 2.59–2.64 Å
C ×9 at 0.6188 0.1657 0.6720; neighbours 1 C at 1.33 Å, 4 Y at 2.47–3.23 Å, 2 La at 2.60–2.72 Å
Volume 76.7 Å³ per formula unit, formation energy -154 kJ/mol

### La2YC6
Space group C2/m (No. 12), 18 atoms in the conventional cell
Cell: a = 7.539 Å, b = 3.808 Å, c = 9.952 Å, β = 98.78 °
La ×4 at 0.1658 0.5000 0.6731; neighbours 10 C at 2.62–2.85 Å, 3 Y at 3.80–4.12 Å, 9 La at 3.81–4.29 Å
Y ×2 at 0.5000 0.5000 0.0000; neighbours 10 C at 2.46–2.75 Å, 6 La at 3.80–4.12 Å, 6 Y at 3.81–4.22 Å
C ×4 at 0.2637 0.0000 0.8821; neighbours 1 C at 1.29 Å, 3 Y at 2.46–2.75 Å, 2 La at 2.83 Å
C ×4 at 0.4343 0.5000 0.5348; neighbours 1 C at 1.29 Å, 5 La at 2.62–2.83 Å
C ×4 at 0.0987 0.5000 0.1806; neighbours 1 C at 1.29 Å, 3 La at 2.64–2.85 Å, 2 Y at 2.65 Å
Volume 141.2 Å³ per formula unit, formation energy -270 kJ/mol

### Li3C
Space group Fm-3m (No. 225), 16 atoms in the conventional cell
Cell: a = 5.269 Å
Li ×8 at 0.7500 0.2500 0.7500; neighbours 10 Li at 2.28–2.63 Å, 4 C at 2.28 Å
Li ×4 at 0.0000 0.0000 0.0000; neighbours 8 Li at 2.28 Å
C ×4 at 0.5000 0.5000 0.5000; neighbours 8 Li at 2.28 Å
Volume 36.6 Å³ per formula unit, formation energy 170 kJ/mol


# GC10, G = K, Rb and Cs, space group Im-3 (No. 204) (±5 kJ/mol per atom)

compound  a (Å)   volume per formula unit (Å³)  G–C distance (Å)  formation energy (kJ/mol)
KC10      11.268  119.2                         3.13              245
RbC10     11.435  124.6                         3.21              234
CsC10     11.682  132.9                         3.34              215


# QC, Q = Th, Pa, Np and Pu, space group Fm-3m (No. 225)

| compound | a (Å) | volume per formula unit (Å³) |
| --- | --- | --- |
| ThC | 5.331 | 37.9 |
| PaC | 5.076 | 32.7 |
| NpC | 4.972 | 30.7 |
| PuC | 4.988 | 31.0 |